Crystal structures (computed, ±0.05 eV/atom)

Sb3IO4
Space group P2_1/c (No. 14), 64 atoms in the conventional cell
Cell: a = 9.800 Å, b = 13.081 Å, c = 11.335 Å, β = 94.93 °
Sb ×4 at 0.1288 0.8481 0.0636; neighbours 2 O at 1.94 Å, 1 I at 2.87 Å
Sb ×4 at 0.3397 0.9412 0.4770; neighbours 3 O at 1.99–2.37 Å, 1 I at 2.86 Å
Sb ×4 at 0.8592 0.9976 0.1744; neighbours 3 O at 1.94–1.98 Å
Sb ×4 at 0.4986 0.9314 0.7342; neighbours 3 O at 1.94–2.01 Å
Sb ×4 at 0.5995 0.8551 0.0449; neighbours 3 O at 1.94–1.99 Å
Sb ×4 at 0.7971 0.7912 0.7933; neighbours 3 O at 1.97–1.99 Å
I ×4 at 0.2955 0.7636 0.3318; neighbours 1 Sb at 2.86 Å
I ×4 at 0.9959 0.6529 0.0379; neighbours 1 Sb at 2.87 Å
O ×4 at 0.9638 0.0908 0.0792; neighbours 2 Sb at 1.96–1.97 Å
O ×4 at 0.4895 0.0393 0.6078; neighbours 3 Sb at 2.01–2.37 Å
O ×4 at 0.4209 0.6531 0.1013; neighbours 2 Sb at 1.97–1.99 Å
O ×4 at 0.9972 0.6083 0.6721; neighbours 2 Sb at 1.94 Å
O ×4 at 0.6900 0.5947 0.2142; neighbours 2 Sb at 1.94–1.99 Å
O ×4 at 0.7338 0.5323 0.5325; neighbours 2 Sb at 1.98 Å
O ×4 at 0.7064 0.8149 0.1913; neighbours 2 Sb at 1.96 Å
O ×4 at 0.6677 0.7227 0.4164; neighbours 2 Sb at 1.94–1.97 Å
Volume 181.0 Å³ per formula unit, formation energy −1.187 eV/atom

---

SrLa2Mn3O9
Space group P-3m1 (No. 164), 15 atoms in the conventional cell
Cell: a = 5.447 Å, c = 6.665 Å
Sr ×1 at 0.0000 0.0000 0.5000; neighbours 12 O at 2.72–2.77 Å
La ×2 at 0.3333 0.6667 0.1699; neighbours 12 O at 2.69–2.72 Å
Mn ×2 at 0.3333 0.6667 0.6653; neighbours 6 O at 1.92 Å
Mn ×1 at 0.0000 0.0000 0.0000; neighbours 6 O at 1.92 Å
O ×6 at 0.1693 0.8307 0.8393; neighbours 2 Mn at 1.92 Å, 3 La at 2.69–2.72 Å, 1 Sr at 2.77 Å
O ×3 at 0.5000 0.0000 0.5000; neighbours 2 Mn at 1.92 Å, 2 La at 2.70 Å, 2 Sr at 2.72 Å
Volume 171.2 Å³ per formula unit, formation energy −2.864 eV/atom
Same arrangement of atoms: RbLa2Ti3O9, KBa2Bi3O9, SrGd2Fe3O9

---

CeBr3
Space group P6_3/m (No. 176), 8 atoms in the conventional cell
Cell: a = 7.883 Å, c = 4.432 Å
Ce ×2 at 0.6667 0.3333 0.7500; neighbours 9 Br at 3.05–3.12 Å
Br ×6 at 0.9138 0.6152 0.2500; neighbours 3 Ce at 3.05–3.12 Å
Volume 119.3 Å³ per formula unit, formation energy −2.242 eV/atom
Same arrangement of atoms: LaCl3, TbCl3, NpBr3, UBr3

---

MnO2
Space group P4_2/m (No. 84), 18 atoms in the conventional cell
Cell: a = 9.319 Å, c = 2.851 Å
Mn ×2 at 0.0000 0.5000 0.5000; neighbours 6 O at 1.90 Å
Mn ×4 at 0.2346 0.0173 0.5000; neighbours 6 O at 1.87–1.91 Å
O ×4 at 0.0847 0.1534 0.5000; neighbours 3 Mn at 1.87 Å
O ×4 at 0.5950 0.0957 0.5000; neighbours 3 Mn at 1.90 Å
O ×4 at 0.1130 0.6696 0.5000; neighbours 3 Mn at 1.90 Å
Volume 41.3 Å³ per formula unit, formation energy −1.783 eV/atom

---

Ba4Cr2US9
Space group P321 (No. 150), 48 atoms in the conventional cell
Cell: a = 11.879 Å, c = 9.575 Å
Ba ×6 at 0.9569 0.2953 0.7503; neighbours 9 S at 3.07–3.48 Å
Ba ×3 at 0.0000 0.6808 0.0000; neighbours 10 S at 3.16–3.78 Å
Ba ×3 at 0.3747 0.3747 0.5000; neighbours 8 S at 3.09–3.27 Å
U ×2 at 0.3333 0.6667 0.7454; neighbours 6 S at 2.66–2.73 Å
U ×1 at 0.0000 0.0000 0.5000; neighbours 6 S at 2.71 Å
Cr ×2 at 0.3333 0.6667 0.3946; neighbours 6 S at 2.42–2.46 Å
Cr ×2 at 0.0000 0.0000 0.1535; neighbours 6 S at 2.37–2.46 Å
Cr ×2 at 0.3333 0.6667 0.0861; neighbours 6 S at 2.41 Å
S ×6 at 0.5092 0.6885 0.5482; neighbours 1 Cr at 2.46 Å, 1 U at 2.73 Å, 4 Ba at 3.16–3.34 Å
S ×6 at 0.3180 0.8221 0.9353; neighbours 1 Cr at 2.42 Å, 1 U at 2.66 Å, 4 Ba at 3.07–3.78 Å
S ×6 at 0.6455 0.1627 0.7605; neighbours 2 Cr at 2.41 Å, 4 Ba at 3.09–3.22 Å
S ×3 at 0.8437 0.8437 0.0000; neighbours 2 Cr at 2.37 Å, 4 Ba at 3.09–3.28 Å
S ×6 at 0.8263 0.9842 0.6930; neighbours 1 Cr at 2.46 Å, 1 U at 2.71 Å, 4 Ba at 3.10–3.46 Å
Volume 390.0 Å³ per formula unit, formation energy −1.940 eV/atom

---

Li3Re
Space group P2_1/m (No. 11), 8 atoms in the conventional cell
Cell: a = 5.900 Å, b = 3.734 Å, c = 6.270 Å, β = 112.93 °
Li ×2 at 0.1823 0.7500 0.6374; neighbours 9 Li at 2.71–3.06 Å, 3 Re at 2.74–2.78 Å
Li ×2 at 0.6726 0.7500 0.6225; neighbours 9 Li at 2.75–2.97 Å, 3 Re at 2.88–3.01 Å
Li ×2 at 0.9336 0.7500 0.1084; neighbours 8 Li at 2.60–3.06 Å, 4 Re at 2.72–3.18 Å
Re ×2 at 0.5295 0.2500 0.8981; neighbours 4 Re at 2.36–3.73 Å, 10 Li at 2.72–3.18 Å
Volume 63.6 Å³ per formula unit, formation energy 0.393 eV/atom